Relaxed crystal structures (computed, from a machine-learned potential, ±5 kJ/mol per atom)

Na2Gd2B2O7
Space group P2_1/c (No. 14), 52 atoms in the conventional cell
Cell: a = 10.610 Å, b = 6.282 Å, c = 10.254 Å, β = 117.71 °
Na ×4 at 0.9766 0.5583 0.7401
Na ×4 at 0.8900 0.2266 0.9515
Gd ×4 at 0.5174 0.0390 0.8191
Gd ×4 at 0.6863 0.5818 0.0894
B ×4 at 0.8188 0.7534 0.9208
B ×4 at 0.2900 0.8472 0.8514
O ×4 at 0.4730 0.6241 0.0965
O ×4 at 0.3296 0.2635 0.1349
O ×4 at 0.6509 0.5410 0.5866
O ×4 at 0.3480 0.7419 0.7722
O ×4 at 0.8733 0.6457 0.3400
O ×4 at 0.1005 0.1684 0.4424
O ×4 at 0.8178 0.2442 0.1335
Volume 151.3 Å³ per formula unit, formation energy -3871 kJ/mol

---

Gd3Ni7B2
Space group P6_3/mmc (No. 194), 24 atoms in the conventional cell
Cell: a = 5.094 Å, c = 14.333 Å
Gd ×4 at 0.3333 0.6667 0.9679
Gd ×2 at 0.3333 0.6667 0.7500
Ni ×12 at 0.1654 0.8346 0.3502
Ni ×2 at 0.0000 0.0000 0.5000
B ×2 at 0.3333 0.6667 0.2500
B ×2 at 0.0000 0.0000 0.2500
Volume 161.1 Å³ per formula unit, formation energy -524 kJ/mol

---

GdNiB4
Space group I4/mmm (No. 139), 48 atoms in the conventional cell
Cell: a = 7.542 Å, c = 8.538 Å
Gd ×4 at 0.0000 0.0000 0.2024
Gd ×4 at 0.5000 0.0000 0.7500
Ni ×8 at 0.7731 0.0000 0.5000
B ×16 at 0.2764 0.1117 0.0000
B ×16 at 0.7662 0.7662 0.6524
Volume 60.7 Å³ per formula unit, formation energy -344 kJ/mol

---

GdNi4B
Space group P6/mmm (No. 191), 12 atoms in the conventional cell
Cell: a = 4.984 Å, c = 6.944 Å
Gd ×1 at 0.0000 0.0000 0.0000
Gd ×1 at 0.0000 0.0000 0.5000
Ni ×2 at 0.3333 0.6667 0.0000
Ni ×6 at 0.5000 0.0000 0.7082
B ×2 at 0.3333 0.6667 0.5000
Volume 74.7 Å³ per formula unit, formation energy -260 kJ/mol

---

Gd4NiB13
Space group P4/mnc (No. 128), 36 atoms in the conventional cell
Cell: a = 7.350 Å, c = 6.977 Å
Gd ×8 at 0.6841 0.1792 0.5000
Ni ×2 at 0.5000 0.5000 0.5000
B ×2 at 0.5000 0.5000 0.0000
B ×8 at 0.9070 0.4070 0.2500
B ×16 at 0.5402 0.6696 0.2440
Volume 188.4 Å³ per formula unit, formation energy -809 kJ/mol

---

Gd2NiB10
Space group Pbam (No. 55), 26 atoms in the conventional cell
Cell: a = 5.560 Å, b = 11.066 Å, c = 4.143 Å
Gd ×4 at 0.1867 0.3624 0.0000
Ni ×2 at 0.0000 0.0000 0.5000
B ×4 at 0.3740 0.0408 0.5000
B ×4 at 0.3408 0.1983 0.5000
B ×4 at 0.0299 0.1871 0.5000
B ×8 at 0.2001 0.1140 0.8010
Volume 127.5 Å³ per formula unit, formation energy -686 kJ/mol


Relaxed crystal structures (±3 kJ/mol per atom)

NiGdB5O10
Space group P2_1/c (No. 14), 68 atoms in the conventional cell
Cell: a = 8.493 Å, b = 7.534 Å, c = 12.239 Å, β = 129.95 °
Gd ×4; neighbours 10 O at 2.26–2.81 Å
Ni ×4; neighbours 5 O at 2.02–2.15 Å
B ×4; neighbours 4 O at 1.46–1.49 Å
B ×4; neighbours 4 O at 1.45–1.49 Å
B ×4; neighbours 4 O at 1.45–1.50 Å
B ×4; neighbours 3 O at 1.34–1.39 Å
B ×4; neighbours 3 O at 1.36–1.37 Å
O ×4; neighbours 2 B at 1.46 Å, 1 Gd at 2.40 Å
O ×4; neighbours 2 B at 1.36–1.49 Å, 1 Ni at 2.02 Å
O ×4; neighbours 2 B at 1.37–1.46 Å, 1 Gd at 2.49 Å
O ×4; neighbours 2 B at 1.45 Å, 1 Ni at 2.06 Å
O ×4; neighbours 2 B at 1.49 Å, 1 Ni at 2.15 Å, 1 Gd at 2.81 Å
O ×4; neighbours 2 B at 1.47–1.48 Å, 2 Gd at 2.59–2.61 Å
O ×4; neighbours 2 B at 1.39–1.45 Å, 1 Gd at 2.39 Å
O ×4; neighbours 2 B at 1.36–1.50 Å, 1 Gd at 2.70 Å
O ×4; neighbours 1 B at 1.37 Å, 2 Ni at 2.04–2.07 Å, 1 Gd at 2.42 Å
O ×4; neighbours 1 B at 1.34 Å, 2 Gd at 2.26–2.33 Å
Volume 150.1 Å³ per formula unit, formation energy -4569 kJ/mol

GdBO3
Space group R32 (No. 155), 45 atoms in the conventional cell
Cell: a = 6.335 Å, c = 14.459 Å
Gd ×9; neighbours 8 O at 2.28–2.51 Å
B ×9; neighbours 4 O at 1.44–1.48 Å
O ×18; neighbours 1 B at 1.44 Å, 3 Gd at 2.28–2.48 Å
O ×9; neighbours 2 B at 1.48 Å, 2 Gd at 2.51 Å
Volume 55.8 Å³ per formula unit, formation energy -1537 kJ/mol

GdB3O6
Space group C2/c (No. 15), 40 atoms in the conventional cell
Cell: a = 9.634 Å, b = 7.975 Å, c = 6.221 Å, β = 126.11 °
Gd ×4; neighbours 10 O at 2.32–2.73 Å
B ×8; neighbours 3 O at 1.32–1.41 Å
B ×4; neighbours 4 O at 1.44–1.48 Å
O ×8; neighbours 2 B at 1.41–1.48 Å, 2 Gd at 2.50–2.73 Å
O ×8; neighbours 2 B at 1.38–1.44 Å, 1 Gd at 2.47 Å
O ×8; neighbours 1 B at 1.32 Å, 2 Gd at 2.32–2.49 Å
Volume 96.5 Å³ per formula unit, formation energy -2965 kJ/mol